Relaxed crystal structures (calculated, ±0.07 eV/atom)

### ErPtZn
Space group Pnma (No. 62), 12 atoms in the conventional cell
Cell: a = 6.829 Å, b = 4.121 Å, c = 8.005 Å
Er ×4 at 0.5386 0.2500 0.1853; neighbours 6 Pt at 2.86–3.99 Å, 6 Zn at 3.10–3.38 Å, 6 Er at 3.57–4.12 Å
Zn ×4 at 0.1394 0.2500 0.9365; neighbours 4 Pt at 2.64–2.67 Å, 2 Zn at 2.98 Å, 6 Er at 3.10–3.38 Å
Pt ×4 at 0.7540 0.2500 0.8788; neighbours 4 Zn at 2.64–2.67 Å, 6 Er at 2.86–3.99 Å
Volume 56.3 Å³ per formula unit, formation energy −0.985 eV/atom

### Sr3P2O8
Space group R-3m (No. 166), 39 atoms in the conventional cell
Cell: a = 5.358 Å, c = 19.695 Å
Sr ×3 at 0.6667 0.3333 0.3333; neighbours 12 O at 2.56–3.09 Å
Sr ×6 at 0.0000 0.0000 0.2062; neighbours 10 O at 2.42–2.73 Å
P ×6 at 0.3333 0.6667 0.0734; neighbours 4 O at 1.53–1.54 Å
O ×6 at 0.0000 0.0000 0.3292; neighbours 1 P at 1.53 Å, 4 Sr at 2.42–3.09 Å
O ×18 at 0.6461 0.8231 0.1000; neighbours 1 P at 1.54 Å, 4 Sr at 2.56–2.73 Å
Volume 163.2 Å³ per formula unit, formation energy −3.295 eV/atom
Same arrangement of atoms: Ba3P2O8, Ba3V2O8, Sr3As2O8, Sr3V2O8

### HoAu6
Space group P4_2/ncm (No. 138), 56 atoms in the conventional cell, origin choice 2
Cell: a = 10.251 Å, c = 9.659 Å
Ho ×8 at 0.5744 0.5744 0.7872; neighbours 16 Au at 2.96–3.73 Å, 1 Ho at 4.64 Å
Au ×16 at 0.1805 0.5132 0.4207; neighbours 9 Au at 2.73–3.37 Å, 3 Ho at 2.98–3.34 Å
Au ×16 at 0.1230 0.8004 0.3551; neighbours 10 Au at 2.73–3.07 Å, 2 Ho at 3.15–3.17 Å
Au ×8 at 0.6485 0.6485 0.3223; neighbours 8 Au at 2.75–2.94 Å, 3 Ho at 2.96–3.40 Å
Au ×4 at 0.7500 0.7500 0.0692; neighbours 8 Au at 2.79–2.85 Å, 4 Ho at 3.30–3.73 Å
Au ×4 at 0.5000 0.5000 0.5000; neighbours 10 Au at 2.75–3.37 Å, 2 Ho at 2.98 Å
Volume 126.9 Å³ per formula unit, formation energy −0.409 eV/atom
Same arrangement of atoms: TbAu6, DyAu6

### CaMg6SnO8
Space group Pmm2 (No. 25), 16 atoms in the conventional cell
Cell: a = 4.223 Å, b = 8.428 Å, c = 5.108 Å
Ca ×1 at 0.0000 0.5000 0.0441; neighbours 6 O at 2.17–2.80 Å
Mg ×1 at 0.5000 0.5000 0.5451; neighbours 5 O at 2.03–2.18 Å
Mg ×1 at 0.5000 0.0000 0.5332; neighbours 5 O at 2.02–2.16 Å
Mg ×2 at 0.5000 0.2512 0.0256; neighbours 5 O at 2.10–2.17 Å
Mg ×2 at 0.0000 0.2460 0.5392; neighbours 5 O at 2.03–2.18 Å
Sn ×1 at 0.0000 0.0000 0.0272; neighbours 5 O at 2.13–2.17 Å
O ×2 at 0.0000 0.2516 0.9360; neighbours 3 Mg at 2.03–2.16 Å, 1 Ca at 2.17 Å, 1 Sn at 2.17 Å
O ×2 at 0.5000 0.2496 0.4371; neighbours 5 Mg at 2.10–2.18 Å
O ×1 at 0.5000 0.5000 0.9422; neighbours 3 Mg at 2.03–2.14 Å, 2 Ca at 2.17 Å
O ×1 at 0.5000 0.0000 0.9283; neighbours 3 Mg at 2.02–2.17 Å, 2 Sn at 2.17 Å
O ×1 at 0.0000 0.5000 0.4951; neighbours 4 Mg at 2.13–2.15 Å, 2 Ca at 2.30–2.80 Å
O ×1 at 0.0000 0.0000 0.6096; neighbours 4 Mg at 2.10–2.15 Å, 1 Sn at 2.13 Å
Volume 181.8 Å³ per formula unit, formation energy −2.648 eV/atom

### Ba5Tm2Al2ZrO13
Space group P6_3/mmc (No. 194), 46 atoms in the conventional cell
Cell: a = 5.920 Å, c = 24.845 Å
Ba ×4 at 0.6667 0.3333 0.0417; neighbours 12 O at 2.87–3.33 Å
Ba ×4 at 0.0000 0.0000 0.6373; neighbours 9 O at 2.74–3.00 Å
Ba ×2 at 0.6667 0.3333 0.7500; neighbours 9 O at 2.88–3.42 Å
Tm ×4 at 0.6667 0.3333 0.6036; neighbours 6 O at 2.19–2.22 Å
Zr ×2 at 0.0000 0.0000 0.5000; neighbours 6 O at 2.08 Å
Al ×4 at 0.6667 0.3333 0.1809; neighbours 4 O at 1.72–1.76 Å
O ×12 at 0.0093 0.5047 0.6580; neighbours 1 Al at 1.76 Å, 1 Tm at 2.22 Å, 4 Ba at 2.88–3.33 Å
O ×12 at 0.3258 0.1629 0.5501; neighbours 1 Zr at 2.08 Å, 1 Tm at 2.19 Å, 4 Ba at 2.74–2.97 Å
O ×2 at 0.6667 0.3333 0.2500; neighbours 2 Al at 1.72 Å, 3 Ba at 3.42 Å
Volume 377.1 Å³ per formula unit, formation energy −3.512 eV/atom
Same arrangement of atoms: Ba5Y2Al2ZrO13, Ba5Gd2Al2ZrO13, Ba5Lu2Al2ZrO13, Ba5Ho2Al2ZrO13

### UFe3Cu2Al7
Space group Cm (No. 8), 26 atoms in the conventional cell
Cell: a = 12.189 Å, b = 5.011 Å, c = 8.656 Å, β = 134.26 °
U ×2 at 0.5002 0.5000 0.0076; neighbours 10 Al at 2.94–3.21 Å, 6 Fe at 3.13–3.35 Å, 4 Cu at 3.31–3.38 Å
Al ×2 at 0.5077 0.5000 0.6625; neighbours 2 Fe at 2.61 Å, 5 Al at 2.66–2.94 Å, 2 Cu at 2.68 Å, 1 U at 3.05 Å
Al ×2 at 0.4940 0.5000 0.3416; neighbours 4 Fe at 2.62–2.72 Å, 3 Al at 2.66–2.95 Å, 2 Cu at 2.70 Å, 1 U at 2.94 Å
Al ×2 at 0.6519 0.0000 0.6462; neighbours 2 Cu at 2.60 Å, 4 Al at 2.66–2.79 Å, 3 Fe at 2.68–2.73 Å, 1 U at 3.04 Å
Al ×2 at 0.3472 0.0000 0.3335; neighbours 3 Fe at 2.57 Å, 4 Al at 2.66–2.87 Å, 2 Cu at 2.72 Å, 1 U at 3.03 Å
Al ×2 at 0.5024 0.0000 0.7787; neighbours 2 Fe at 2.50 Å, 2 Cu at 2.53 Å, 6 Al at 2.69–2.87 Å, 2 U at 3.21 Å
Al ×2 at 0.2083 0.5000 0.2123; neighbours 2 Cu at 2.51 Å, 3 Fe at 2.55–2.66 Å, 5 Al at 2.69–2.94 Å, 2 U at 3.10 Å
Al ×2 at 0.7906 0.5000 0.7969; neighbours 3 Fe at 2.47–2.61 Å, 2 Cu at 2.57 Å, 5 Al at 2.69–2.95 Å, 2 U at 3.10 Å
Fe ×2 at 0.4931 0.0000 0.2180; neighbours 2 Fe at 2.48 Å, 6 Al at 2.58–2.73 Å, 2 Cu at 2.60 Å, 2 U at 3.13 Å
Fe ×4 at 0.7500 0.2470 0.9991; neighbours 7 Al at 2.47–2.68 Å, 3 Fe at 2.48–2.54 Å, 2 U at 3.24–3.35 Å
Cu ×4 at 0.2523 0.2491 0.5023; neighbours 2 Cu at 2.50–2.51 Å, 7 Al at 2.51–2.72 Å, 1 Fe at 2.60 Å, 2 U at 3.31–3.38 Å
Volume 189.3 Å³ per formula unit, formation energy −0.279 eV/atom

### Mg3SiO4F2
Space group Pnma (No. 62), 40 atoms in the conventional cell
Cell: a = 10.206 Å, b = 8.680 Å, c = 4.689 Å
Mg ×8 at 0.6325 0.4303 0.9900; neighbours 2 F at 1.98–2.01 Å, 4 O at 1.99–2.15 Å
Mg ×4 at 0.9067 0.2500 0.9924; neighbours 2 F at 2.00 Å, 4 O at 2.02–2.18 Å
Si ×4 at 0.2198 0.2500 0.0807; neighbours 4 O at 1.61–1.64 Å
O ×8 at 0.2086 0.8971 0.7330; neighbours 1 Si at 1.64 Å, 3 Mg at 1.99–2.16 Å
O ×4 at 0.2790 0.7500 0.2377; neighbours 1 Si at 1.61 Å, 3 Mg at 2.10–2.18 Å
O ×4 at 0.9262 0.7500 0.7773; neighbours 1 Si at 1.63 Å, 3 Mg at 2.02–2.15 Å
F ×8 at 0.0332 0.9152 0.2739; neighbours 3 Mg at 1.98–2.01 Å
Volume 103.8 Å³ per formula unit, formation energy −3.448 eV/atom

### Tl2MgEr2W4O16
Space group C2 (No. 5), 50 atoms in the conventional cell
Cell: a = 10.617 Å, b = 10.608 Å, c = 7.333 Å, β = 128.82 °
Er ×2 at 0.0000 0.2417 0.5000; neighbours 8 O at 2.28–2.69 Å
Er ×2 at 0.0000 0.7762 0.0000; neighbours 8 O at 2.24–2.66 Å
Mg ×2 at 0.0000 0.3475 0.0000; neighbours 4 O at 1.93–2.09 Å
Tl ×2 at 0.0000 0.8014 0.5000; neighbours 10 O at 2.85–3.07 Å
Tl ×2 at 0.0000 0.1019 0.0000; neighbours 6 O at 2.42–2.67 Å
W ×4 at 0.8007 0.4989 0.5414; neighbours 6 O at 1.80–2.18 Å
W ×4 at 0.1978 0.5238 0.9569; neighbours 6 O at 1.80–2.10 Å
O ×4 at 0.8185 0.5670 0.3193; neighbours 2 W at 1.90–1.98 Å, 2 Tl at 2.67–2.91 Å
O ×4 at 0.2032 0.4358 0.2022; neighbours 1 Mg at 1.93 Å, 2 W at 1.99–2.02 Å, 1 Tl at 2.85 Å
O ×4 at 0.2714 0.3490 0.6155; neighbours 1 W at 1.83 Å, 2 Er at 2.42–2.69 Å, 1 Tl at 3.07 Å
O ×4 at 0.7319 0.6695 0.8825; neighbours 1 W at 1.80 Å, 2 Er at 2.42–2.66 Å
O ×4 at 0.0241 0.3896 0.7454; neighbours 2 W at 2.06–2.18 Å, 1 Mg at 2.09 Å, 1 Er at 2.28 Å
O ×4 at 0.9724 0.6124 0.7795; neighbours 2 W at 1.96–2.10 Å, 1 Er at 2.26 Å, 1 Tl at 3.01 Å
O ×4 at 0.6275 0.5930 0.4440; neighbours 1 W at 1.80 Å, 1 Er at 2.28 Å, 1 Tl at 2.63 Å
O ×4 at 0.3807 0.4279 0.0573; neighbours 1 W at 1.89 Å, 1 Er at 2.24 Å, 2 Tl at 2.42–2.96 Å
Volume 321.8 Å³ per formula unit, formation energy −2.423 eV/atom